# Reactions of solids, 0 K (calculated, machine-learned potential)

2 LiF + BaTe → Li2Te + BaF2
Formation energies (eV): LiF -6.424; BaTe -4.203; Li2Te -3.604; BaF2 -12.581.
ΔE = 1×(-3.604) + 1×(-12.581) − 2×(-6.424) − 1×(-4.203) ≈ 0.87 ± 0.18 eV

3 CsCl + YF3 → 3 CsF + YCl3
Formation energies (eV): CsCl -4.601; YF3 -17.974; CsF -5.755; YCl3 -10.550.
ΔE = 3×(-5.755) + 1×(-10.550) − 3×(-4.601) − 1×(-17.974) ≈ 3.96 ± 0.07 eV

3 Na2O + Sc2Te3 → 3 Na2Te + Sc2O3
Formation energies (eV): Na2O -4.29; Sc2Te3 -7.16; Na2Te -3.33; Sc2O3 -19.93.
ΔE = 3×(-3.33) + 1×(-19.93) − 3×(-4.29) − 1×(-7.16) = -9.89 ± 0.4 eV

3 SrBr2 + 2 ScCl3 → 3 SrCl2 + 2 ScBr3
Formation energies (eV): SrBr2 -7.359; ScCl3 -9.856; SrCl2 -8.679; ScBr3 -7.370.
ΔE = 3×(-8.679) + 2×(-7.370) − 3×(-7.359) − 2×(-9.856) ≈ 1.01 ± 0.12 eV

3 ZnO + 2 AlBr3 → 3 ZnBr2 + Al2O3
Formation energies (eV): ZnO -3.652; AlBr3 -5.154; ZnBr2 -3.321; Al2O3 -17.463.
ΔE = 3×(-3.321) + 1×(-17.463) − 3×(-3.652) − 2×(-5.154) ≈ -6.16 ± 0.2 eV

BeI2 + MgS → BeS + MgI2
Formation energies (eV): BeI2 -2.18; MgS -3.49; BeS -2.67; MgI2 -3.81.
ΔE = 1×(-2.67) + 1×(-3.81) − 1×(-2.18) − 1×(-3.49) = -0.81 ± 0.11 eV

2 Ga2O3 + 3 HfBr4 → 4 GaBr3 + 3 HfO2
Formation energies (eV): Ga2O3 -11.388; HfBr4 -7.345; GaBr3 -3.870; HfO2 -11.631.
ΔE = 4×(-3.870) + 3×(-11.631) − 2×(-11.388) − 3×(-7.345) ≈ -5.56 ± 0.4 eV

2 AlN + Gd2S3 → Al2S3 + 2 GdN
Formation energies (eV): AlN -3.260; Gd2S3 -11.974; Al2S3 -6.615; GdN -3.496.
ΔE = 1×(-6.615) + 2×(-3.496) − 2×(-3.260) − 1×(-11.974) ≈ 4.89 ± 0.3 eV

4 KF + HfCl4 → 4 KCl + HfF4
Formation energies (eV): KF -5.89; HfCl4 -10.40; KCl -4.53; HfF4 -20.12.
ΔE = 4×(-4.53) + 1×(-20.12) − 4×(-5.89) − 1×(-10.40) = -4.28 ± 0.09 eV

2 KI + Rb2Se → K2Se + 2 RbI
Formation energies (eV): KI -3.41; Rb2Se -3.75; K2Se -3.84; RbI -3.46.
ΔE = 1×(-3.84) + 2×(-3.46) − 2×(-3.41) − 1×(-3.75) = -0.19 ± 0.2 eV


# Median bond lengths in relaxed crystals

bond     neighbours  average length, median (Å)  average length, middle 80% (Å)  crystals  example
Li(I)–F  6           2.02                        1.97–2.12                       50        Na2LiAlF6
Na(I)–F  6           2.29                        2.21–2.36                       52        K2NaAlF6
K(I)–F   6           2.52                        2.43–2.59                       25        Cs2KGaF6
Rb(I)–F  6           2.60                        2.56–2.67                       20        Rb3ScF6
Cs(I)–F  6           2.77                        2.71–2.98                       15        Cs3GaF6


# Reactions of solids, 0 K

6 LiF + Lu2S3 -> 3 Li2S + 2 LuF3
Formation energies (kJ/mol): LiF -619.8; Lu2S3 -1127.9; Li2S -447.1; LuF3 -1683.2.
ΔE = 3×(-447.1) + 2×(-1683.2) − 6×(-619.8) − 1×(-1127.9) ≈ 139 ± 40 kJ/mol

Zn3N2 + Sc2Se3 -> 3 ZnSe + 2 ScN
Formation energies (kJ/mol): Zn3N2 -23; Sc2Se3 -950; ZnSe -178; ScN -412.
ΔE = 3×(-178) + 2×(-412) − 1×(-23) − 1×(-950) = -385 ± 30 kJ/mol

3 Na2O + 2 GdCl3 -> 6 NaCl + Gd2O3
Formation energies (kJ/mol): Na2O -414; GdCl3 -1016; NaCl -413; Gd2O3 -1839.
ΔE = 6×(-413) + 1×(-1839) − 3×(-414) − 2×(-1016) = -1043 ± 30 kJ/mol

Cs2Te + BeI2 -> 2 CsI + BeTe
Formation energies (kJ/mol): Cs2Te -354.6; BeI2 -210.0; CsI -348.2; BeTe -107.8.
ΔE = 2×(-348.2) + 1×(-107.8) − 1×(-354.6) − 1×(-210.0) ≈ -240 ± 17 kJ/mol

3 Rb2S + 2 LuBr3 -> 6 RbBr + Lu2S3
Formation energies (kJ/mol): Rb2S -350.83; LuBr3 -768.22; RbBr -388.57; Lu2S3 -1127.90.
ΔE = 6×(-388.57) + 1×(-1127.90) − 3×(-350.83) − 2×(-768.22) ≈ -870 ± 40 kJ/mol

6 LiBr + La2Te3 -> 3 Li2Te + 2 LaBr3
Formation energies (kJ/mol): LiBr -344.7; La2Te3 -882.2; Li2Te -347.7; LaBr3 -885.0.
ΔE = 3×(-347.7) + 2×(-885.0) − 6×(-344.7) − 1×(-882.2) ≈ 137 ± 50 kJ/mol


2 LiF + CaBr2 → 2 LiBr + CaF2   -0.11 ± 0.05 eV
NaBr + CsF → NaF + CsBr   -0.68 ± 0.03 eV


# Mixtures of solids and their lowest-energy products at 0 K

LiF + Cs: no products of lower energy found

PtTe2 + NiTe: no products of lower energy found


# Reactions of solids, 0 K

LiF + RbBr = LiBr + RbF   106 ± 3 kJ/mol
3 BeSe + Ga2Te3 = 3 BeTe + Ga2Se3   125 ± 30 kJ/mol
3 SrI2 + Zn3N2 = Sr3N2 + 3 ZnI2   789 ± 50 kJ/mol
3 ZnSe + 2 NdI3 = 3 ZnI2 + Nd2Se3   7 ± 40 kJ/mol


# A2LiXF6, space group Fm-3m: formation energy in eV per formula unit (±0.03 eV per atom)

| A \ X | Al | Ga | In | Tl |
| --- | --- | --- | --- | --- |
| Na | -34.51 | -30.43 |  | -24.95 |
| K | -35.28 | -31.44 | -30.19 | -26.56 |
| Cs |  |  | -29.93 | -26.55 |


# Reactions of solids, 0 K

LiF + NaCl -> LiCl + NaF   0.48 ± 0.03 eV
2 Gd2Te3 + 3 HfCl4 -> 4 GdCl3 + 3 HfTe2   -3.44 ± 0.8 eV
4 LaN + 3 ZrTe2 -> 2 La2Te3 + Zr3N4   -9.55 ± 0.6 eV
2 AlBr3 + Y2Te3 -> Al2Te3 + 2 YBr3   -1.39 ± 0.4 eV
2 Li3N + 3 BeO -> 3 Li2O + Be3N2   -2.45 ± 0.5 eV
2 Na3N + 3 ZnBr2 -> 6 NaBr + Zn3N2   -14.00 ± 0.6 eV
2 K3N + 3 MgO -> 3 K2O + Mg3N2   -0.50 ± 0.5 eV
2 CsI + CdCl2 -> 2 CsCl + CdI2   -0.03 ± 0.05 eV